## Crystal structures (calculated, ±0.03 eV per atom)

### NOF
Space group P2_12_12_1 (No. 19), 12 atoms in the conventional cell
Cell: a = 4.014 Å, b = 4.317 Å, c = 9.894 Å
N ×4 at 0.8376 0.9993 0.3992; neighbours 1 O at 1.11 Å
O ×4 at 0.4066 0.4615 0.1500; neighbours 1 N at 1.11 Å
F ×4 at 0.0418 0.8616 0.1280
Volume 42.9 Å³ per formula unit, formation energy -1.26 eV per formula unit

### PN3OF2
Space group P-1 (No. 2), 28 atoms in the conventional cell
Cell: a = 5.502 Å, b = 5.592 Å, c = 12.569 Å, α = 97.92 °, β = 91.54 °, γ = 90.13 °
P ×2 at 0.7424 0.8848 0.9011; neighbours 1 O at 1.45 Å, 2 F at 1.53 Å, 1 N at 1.64 Å
P ×2 at 0.6759 0.2256 0.4217; neighbours 1 O at 1.45 Å, 2 F at 1.53 Å, 1 N at 1.64 Å
N ×2 at 0.7461 0.6315 0.9532; neighbours 1 N at 1.24 Å, 1 P at 1.64 Å
N ×2 at 0.7546 0.6467 0.0529; neighbours 2 N at 1.12–1.24 Å
N ×2 at 0.7622 0.6373 0.1414; neighbours 1 N at 1.12 Å
N ×2 at 0.8670 0.2581 0.5251; neighbours 1 N at 1.24 Å, 1 P at 1.64 Å
N ×2 at 0.7853 0.2851 0.6167; neighbours 2 N at 1.12–1.24 Å
N ×2 at 0.7356 0.3109 0.7035; neighbours 1 N at 1.12 Å
O ×2 at 0.7496 0.1127 0.9717; neighbours 1 P at 1.45 Å
O ×2 at 0.4165 0.2306 0.4390; neighbours 1 P at 1.45 Å
F ×2 at 0.9450 0.8497 0.8199; neighbours 1 P at 1.53 Å
F ×2 at 0.5237 0.8514 0.8229; neighbours 1 P at 1.53 Å
F ×2 at 0.7667 0.4122 0.3539; neighbours 1 P at 1.53 Å
F ×2 at 0.7661 0.9968 0.3540; neighbours 1 P at 1.53 Å
Volume 95.7 Å³ per formula unit, formation energy -7.45 eV per formula unit